Crystal structure (calculated, machine-learned potential, ±1.2 kcal/mol per atom)

La3Rh4Sn13
Space group Pm-3n (No. 223), 40 atoms in the conventional cell
Cell: a = 9.699 Å
La ×6 at 0.0000 0.2500 0.5000
Sn ×24 at 0.5000 0.3472 0.1946
Sn ×2 at 0.0000 0.0000 0.0000
Rh ×8 at 0.2500 0.2500 0.2500
Volume 456.2 Å³ per formula unit, formation energy -318 kcal/mol
Same arrangement of atoms: La3Rh4Pb13, Sm3Co4Sn13, Th3Rh4Sn13, Pr3Rh4Sn13

* * *

Crystal structure (±5 kJ/mol per atom)

### LaRh2Sn4
Space group Pnma (No. 62), 28 atoms in the conventional cell
Cell: a = 18.430 Å, b = 4.502 Å, c = 7.097 Å
La ×4 at 0.3587 0.2500 0.5005; neighbours 11 Sn at 3.16–3.91 Å, 7 Rh at 3.49–3.90 Å, 2 La at 4.50 Å
Sn ×4 at 0.6819 0.2500 0.8032; neighbours 4 Rh at 2.74–2.81 Å, 5 Sn at 2.97–3.32 Å, 3 La at 3.20–3.54 Å
Sn ×4 at 0.6952 0.2500 0.2197; neighbours 3 Rh at 2.69 Å, 4 Sn at 2.97–3.25 Å, 3 La at 3.16–3.39 Å
Sn ×4 at 0.5312 0.2500 0.3627; neighbours 3 Rh at 2.68–2.77 Å, 4 Sn at 3.06–3.19 Å, 3 La at 3.18–3.33 Å
Sn ×4 at 0.4316 0.2500 0.0183; neighbours 4 Rh at 2.68–2.85 Å, 5 Sn at 3.06–3.39 Å, 2 La at 3.68–3.91 Å
Rh ×4 at 0.5346 0.2500 0.7523; neighbours 7 Sn at 2.68–2.85 Å, 3 La at 3.49–3.70 Å
Rh ×4 at 0.7870 0.2500 0.5163; neighbours 7 Sn at 2.68–2.81 Å, 4 La at 3.51–3.90 Å
Volume 147.2 Å³ per formula unit, formation energy -498 kJ/mol